Crystal structures (calculated, from a machine-learned potential, ±1.2 kcal/mol per atom)

### MgSiN2
Space group R-3m (No. 166), 12 atoms in the conventional cell
Cell: a = 2.817 Å, c = 14.497 Å
Mg ×3; neighbours 6 N at 2.14 Å
Si ×3; neighbours 6 N at 1.92 Å
N ×6; neighbours 3 Si at 1.92 Å, 3 Mg at 2.14 Å
Volume 33.2 Å³ per formula unit, formation energy -99 kcal/mol
Same arrangement of atoms: KLuS2, SrCeN2, KSmSe2, LiCoO2

### Mn2Ti3SbP6O24
Space group R3 (No. 146), 108 atoms in the conventional cell
Cell: a = 8.677 Å, c = 20.499 Å
Ti ×3; neighbours 6 O at 2.01–2.08 Å
Ti ×3; neighbours 6 O at 1.86–1.98 Å
Ti ×3; neighbours 6 O at 1.86–2.06 Å
Mn ×3; neighbours 6 O at 2.15–2.21 Å
Mn ×3; neighbours 6 O at 2.26–2.28 Å
Sb ×3; neighbours 6 O at 2.19–2.25 Å
P ×9; neighbours 4 O at 1.50–1.56 Å
P ×9; neighbours 4 O at 1.51–1.55 Å
O ×9; neighbours 1 P at 1.53 Å, 1 Ti at 1.86 Å
O ×9; neighbours 1 P at 1.53 Å, 1 Ti at 2.08 Å, 1 Mn at 2.15 Å
O ×9; neighbours 1 P at 1.50 Å, 1 Sb at 2.25 Å
O ×9; neighbours 1 P at 1.53 Å, 1 Ti at 1.98 Å, 1 Mn at 2.28 Å
O ×9; neighbours 1 P at 1.51 Å, 1 Ti at 2.01 Å
O ×9; neighbours 1 P at 1.55 Å, 1 Sb at 2.19 Å, 1 Mn at 2.21 Å
O ×9; neighbours 1 P at 1.54 Å, 1 Ti at 2.06 Å, 1 Mn at 2.26 Å
O ×9; neighbours 1 P at 1.56 Å, 1 Ti at 1.86 Å
Volume 445.5 Å³ per formula unit, formation energy -2162 kcal/mol
Same arrangement of atoms: Co2Ti3SbP6O24, Fe2Ti3SbP6O24

### Li2Cu2S3O12
Space group Pbca (No. 61), 152 atoms in the conventional cell
Cell: a = 8.302 Å, b = 8.542 Å, c = 23.940 Å
Li ×8; neighbours 5 O at 1.95–2.28 Å
Li ×8; neighbours 5 O at 1.95–2.30 Å
Cu ×8; neighbours 5 O at 1.92–2.25 Å
Cu ×8; neighbours 6 O at 1.94–2.31 Å
S ×8; neighbours 4 O at 1.45–1.49 Å
S ×8; neighbours 4 O at 1.46–1.49 Å
S ×8; neighbours 4 O at 1.45–1.49 Å
O ×8; neighbours 1 S at 1.46 Å, 2 Li at 1.95–2.11 Å
O ×8; neighbours 1 S at 1.45 Å, 1 Li at 1.96 Å, 1 Cu at 2.27 Å
O ×8; neighbours 1 S at 1.49 Å, 1 Cu at 2.00 Å, 1 Li at 2.30 Å
O ×8; neighbours 1 S at 1.46 Å, 1 Cu at 2.25 Å, 1 Li at 2.28 Å
O ×8; neighbours 1 S at 1.47 Å, 1 Cu at 1.92 Å
O ×8; neighbours 1 S at 1.49 Å, 1 Cu at 1.98 Å, 1 Li at 2.05 Å
O ×8; neighbours 1 S at 1.45 Å, 1 Li at 1.95 Å, 1 Cu at 2.31 Å
O ×8; neighbours 1 S at 1.46 Å, 1 Cu at 1.94 Å
O ×8; neighbours 1 S at 1.49 Å, 1 Cu at 1.99 Å, 1 Li at 1.99 Å
O ×8; neighbours 1 S at 1.45 Å, 1 Cu at 1.96 Å
O ×8; neighbours 1 S at 1.48 Å, 1 Cu at 2.00 Å, 1 Li at 2.14 Å
O ×8; neighbours 1 S at 1.49 Å, 1 Cu at 1.95 Å, 1 Li at 2.05 Å
Volume 212.2 Å³ per formula unit, formation energy -714 kcal/mol

### CsH2PO4
Space group P2_1 (No. 4), 16 atoms in the conventional cell
Cell: a = 4.912 Å, b = 6.233 Å, c = 7.827 Å, β = 107.46 °
Cs ×2; neighbours 13 O at 3.08–3.87 Å
P ×2; neighbours 4 O at 1.50–1.58 Å
H ×2; neighbours 1 O at 0.99 Å
H ×2; neighbours 1 O at 1.01 Å
O ×2; neighbours 1 H at 0.99 Å, 1 P at 1.57 Å, 4 Cs at 3.21–3.87 Å
O ×2; neighbours 1 P at 1.50 Å, 3 Cs at 3.10–3.36 Å
O ×2; neighbours 1 P at 1.51 Å, 3 Cs at 3.10–3.38 Å
O ×2; neighbours 1 H at 1.01 Å, 1 P at 1.58 Å, 3 Cs at 3.08–3.42 Å
Volume 114.3 Å³ per formula unit, formation energy -381 kcal/mol

### Li2Fe3S4
Space group C2/c (No. 15), 36 atoms in the conventional cell
Cell: a = 17.511 Å, b = 6.318 Å, c = 6.246 Å, β = 108.97 °
Li ×8; neighbours 4 S at 2.36–2.62 Å
Fe ×8; neighbours 4 S at 2.34–2.42 Å
Fe ×4; neighbours 4 S at 2.37–2.42 Å
S ×8; neighbours 3 Fe at 2.37–2.42 Å, 3 Li at 2.43–2.62 Å
S ×8; neighbours 3 Fe at 2.34 Å, 1 Li at 2.36 Å
Volume 163.4 Å³ per formula unit, formation energy -156 kcal/mol

### MgFe6Sb10I6O18
Space group P1 (No. 1), 41 atoms in the conventional cell
Cell: a = 8.101 Å, b = 8.945 Å, c = 12.320 Å, α = 72.90 °, β = 88.34 °, γ = 82.58 °
Mg ×1; neighbours 1 O at 2.01 Å, 2 I at 2.77–2.87 Å
Fe ×1; neighbours 3 O at 1.96–1.99 Å, 2 I at 2.86–3.40 Å
Fe ×1; neighbours 3 O at 1.94–2.09 Å, 2 I at 2.79–3.05 Å
Fe ×1; neighbours 5 O at 2.05–2.22 Å, 1 I at 3.25 Å
Fe ×1; neighbours 5 O at 2.04–2.35 Å, 1 I at 3.31 Å
Fe ×1; neighbours 5 O at 2.05–2.18 Å, 1 I at 3.10 Å
Fe ×1; neighbours 5 O at 1.99–2.33 Å, 1 I at 3.05 Å
Sb ×1; neighbours 3 O at 1.91–2.07 Å, 1 I at 3.32 Å
Sb ×1; neighbours 3 O at 1.93–2.08 Å, 1 I at 3.14 Å
Sb ×1; neighbours 4 O at 2.03–2.13 Å
Sb ×1; neighbours 4 O at 2.01–2.24 Å
Sb ×1; neighbours 3 O at 1.99–2.04 Å, 1 I at 3.27 Å
Sb ×1; neighbours 3 O at 1.97–2.02 Å
Sb ×1; neighbours 4 O at 2.01–2.28 Å
Sb ×1; neighbours 4 O at 1.99–2.20 Å
Sb ×1; neighbours 2 O at 2.04–2.16 Å, 1 I at 3.20 Å
Sb ×1; neighbours 3 O at 1.97–2.02 Å
I ×1; neighbours 1 Fe at 3.10 Å, 2 Sb at 3.20–3.27 Å
I ×1; neighbours 1 Mg at 2.77 Å, 1 Fe at 3.05 Å
I ×1; neighbours 2 Fe at 2.86–3.25 Å
I ×1; neighbours 2 Fe at 2.79–3.31 Å
I ×1; neighbours 1 Mg at 2.87 Å, 1 Sb at 3.32 Å, 1 Fe at 3.40 Å
I ×1; neighbours 1 Fe at 3.05 Å, 1 Sb at 3.14 Å
O ×1; neighbours 3 Fe at 1.99–2.19 Å, 1 Sb at 2.01 Å
O ×1; neighbours 1 Sb at 1.99 Å, 3 Fe at 2.05–2.12 Å
O ×1; neighbours 1 Fe at 1.99 Å, 2 Sb at 2.04–2.08 Å
O ×1; neighbours 1 Fe at 1.97 Å, 2 Sb at 2.03–2.07 Å
O ×1; neighbours 3 Fe at 1.96–2.22 Å, 1 Sb at 2.16 Å
O ×1; neighbours 1 Sb at 1.98 Å, 3 Fe at 2.09–2.26 Å
O ×1; neighbours 2 Sb at 2.01–2.28 Å, 2 Fe at 2.11–2.25 Å
O ×1; neighbours 2 Sb at 2.00–2.20 Å, 2 Fe at 2.18–2.33 Å
O ×1; neighbours 2 Sb at 2.04–2.06 Å, 1 Fe at 2.04 Å
O ×1; neighbours 2 Sb at 2.02 Å, 1 Fe at 2.11 Å
O ×1; neighbours 1 Fe at 1.94 Å, 2 Sb at 1.99–2.12 Å
O ×1; neighbours 2 Sb at 1.97–2.13 Å, 1 Fe at 1.99 Å
O ×1; neighbours 2 Sb at 2.01–2.05 Å, 1 Fe at 2.08 Å
O ×1; neighbours 3 Sb at 2.02–2.24 Å, 1 Fe at 2.35 Å
O ×1; neighbours 2 Sb at 1.93–1.97 Å
O ×1; neighbours 2 Sb at 1.91–2.04 Å
O ×1; neighbours 1 Fe at 2.00 Å, 2 Sb at 2.01 Å
O ×1; neighbours 1 Mg at 2.01 Å, 2 Sb at 2.12–2.15 Å, 1 Fe at 2.18 Å
Volume 846.0 Å³ per formula unit, formation energy -1157 kcal/mol

### TlZnAsO4
Space group P2_1 (No. 4), 28 atoms in the conventional cell
Cell: a = 8.894 Å, b = 5.617 Å, c = 8.899 Å, β = 91.26 °
Tl ×2; neighbours 5 O at 2.67–3.00 Å
Tl ×2; neighbours 7 O at 2.66–3.13 Å
Zn ×2; neighbours 4 O at 1.95–1.97 Å
Zn ×2; neighbours 4 O at 1.93–1.97 Å
As ×2; neighbours 4 O at 1.68 Å
As ×2; neighbours 4 O at 1.68 Å
O ×2; neighbours 1 As at 1.68 Å, 1 Zn at 1.97 Å, 1 Tl at 2.74 Å
O ×2; neighbours 1 As at 1.69 Å, 1 Zn at 1.95 Å, 2 Tl at 2.97–3.13 Å
O ×2; neighbours 1 As at 1.68 Å, 1 Zn at 1.95 Å, 2 Tl at 2.76–3.03 Å
O ×2; neighbours 1 As at 1.69 Å, 1 Zn at 1.93 Å, 1 Tl at 2.67 Å
O ×2; neighbours 1 As at 1.68 Å, 1 Zn at 1.96 Å, 2 Tl at 2.99 Å
O ×2; neighbours 1 As at 1.68 Å, 1 Zn at 1.97 Å, 1 Tl at 2.66 Å
O ×2; neighbours 1 As at 1.68 Å, 1 Zn at 1.95 Å, 2 Tl at 2.96–3.10 Å
O ×2; neighbours 1 As at 1.69 Å, 1 Zn at 1.96 Å, 1 Tl at 2.69 Å
Volume 111.1 Å³ per formula unit, formation energy -247 kcal/mol

### Mg6HfTiO8
Space group P4/mmm (No. 123), 16 atoms in the conventional cell
Cell: a = 4.311 Å, c = 8.622 Å
Hf ×1; neighbours 6 O at 2.16–2.17 Å
Mg ×1; neighbours 6 O at 2.15 Å
Mg ×1; neighbours 6 O at 2.16 Å
Mg ×4; neighbours 6 O at 2.08–2.23 Å
Ti ×1; neighbours 6 O at 2.14–2.16 Å
O ×2; neighbours 1 Ti at 2.14 Å, 4 Mg at 2.16 Å, 1 Hf at 2.17 Å
O ×2; neighbours 6 Mg at 2.15 Å
O ×2; neighbours 4 Mg at 2.08–2.16 Å, 2 Ti at 2.16 Å
O ×2; neighbours 4 Mg at 2.16–2.23 Å, 2 Hf at 2.16 Å
Volume 160.2 Å³ per formula unit, formation energy -997 kcal/mol
Same arrangement of atoms: CaMg6CdO8, Mg6ZnCuO8, LiMg6CrO8, NaMg6BiO8